Dy2AgIn polymorphs (computed, ±0.6 kcal/mol)

a) P4/mmm, 97.6 Å³ per formula unit, energy above the lowest 0.0 kcal/mol; a = 3.555 Å, c = 7.723 Å
   Dy (0.000, 0.000, 0.763): 4 Ag at 3.11 Å, 4 In at 3.23 Å, 6 Dy at 3.55–4.07 Å
   In (0.500, 0.500, 0.500): 8 Dy at 3.23 Å
   Ag (0.500, 0.500, 0.000): 8 Dy at 3.11 Å, 4 Ag at 3.55 Å
b) Fm-3m, 98.9 Å³ per formula unit, energy above the lowest 1.0 kcal/mol; a = 7.340 Å
   Dy (0.250, 0.750, 0.750): 4 Ag at 3.18 Å, 4 In at 3.18 Å, 6 Dy at 3.67 Å
   In (0.000, 0.500, 0.000): 8 Dy at 3.18 Å
   Ag (0.500, 0.000, 0.500): 8 Dy at 3.18 Å